Relaxed crystal structures (computed, ±0.05 eV/atom)

CsMg14B
Space group P1 (No. 1), 16 atoms in the conventional cell
Cell: a = 5.991 Å, b = 6.516 Å, c = 10.656 Å, α = 99.54 °, β = 90.48 °, γ = 107.05 °
Cs ×1 at 0.4054 0.7997 0.1058; neighbours 18 Mg at 3.40–4.73 Å, 2 B at 3.81–3.93 Å, 2 Cs at 5.99 Å
Mg ×1 at 0.0784 0.8736 0.6366; neighbours 12 Mg at 3.06–3.31 Å
Mg ×1 at 0.6267 0.0051 0.5868; neighbours 12 Mg at 2.93–3.38 Å
Mg ×1 at 0.7165 0.3914 0.1093; neighbours 1 B at 2.41 Å, 7 Mg at 3.06–3.28 Å, 3 Cs at 3.67–4.21 Å
Mg ×1 at 0.6219 0.4826 0.5737; neighbours 12 Mg at 3.00–3.44 Å
Mg ×1 at 0.1658 0.2458 0.1516; neighbours 1 B at 2.43 Å, 6 Mg at 3.08–3.24 Å, 3 Cs at 3.57–4.60 Å
Mg ×1 at 0.0788 0.3671 0.6419; neighbours 12 Mg at 2.96–3.33 Å
Mg ×1 at 0.8151 0.7299 0.3549; neighbours 1 B at 2.41 Å, 9 Mg at 3.04–3.26 Å, 2 Cs at 3.77–4.40 Å
Mg ×1 at 0.8856 0.6360 0.8661; neighbours 9 Mg at 3.10–3.36 Å, 2 Cs at 3.79–4.12 Å
Mg ×1 at 0.2788 0.6066 0.4114; neighbours 1 B at 2.41 Å, 10 Mg at 3.04–3.33 Å, 1 Cs at 3.69 Å
Mg ×1 at 0.4430 0.7480 0.7844; neighbours 9 Mg at 2.93–3.36 Å, 1 Cs at 3.40 Å
Mg ×1 at 0.2619 0.1106 0.4050; neighbours 1 B at 2.42 Å, 10 Mg at 3.03–3.33 Å, 1 Cs at 3.73 Å
Mg ×1 at 0.4246 0.2518 0.8351; neighbours 10 Mg at 3.09–3.44 Å, 2 Cs at 4.23–4.43 Å
Mg ×1 at 0.7940 0.2243 0.3559; neighbours 1 B at 2.40 Å, 10 Mg at 3.01–3.33 Å, 1 Cs at 3.72 Å
Mg ×1 at 0.8974 0.1366 0.8806; neighbours 10 Mg at 3.09–3.37 Å, 2 Cs at 4.16–4.73 Å
B ×1 at 0.5061 0.3908 0.3010; neighbours 6 Mg at 2.40–2.43 Å, 2 Cs at 3.81–3.93 Å
Volume 391.4 Å³ per formula unit, formation energy 0.146 eV/atom

CsMg30BO32
Space group Cm (No. 8), 128 atoms in the conventional cell
Cell: a = 12.083 Å, b = 12.124 Å, c = 8.515 Å, β = 90.38 °
Cs ×2 at 0.0314 0.0000 0.0044; neighbours 13 O at 2.42–4.05 Å
Mg ×4 at 0.2603 0.7506 0.0052; neighbours 5 O at 1.82–2.23 Å
Mg ×2 at 0.9999 0.0000 0.5006; neighbours 6 O at 1.85–2.22 Å
Mg ×4 at 0.2508 0.7505 0.4988; neighbours 6 O at 2.06–2.20 Å
Mg ×2 at 0.4976 0.0000 0.4977; neighbours 6 O at 1.97–2.42 Å
Mg ×2 at 0.2753 0.0000 0.0014; neighbours 4 O at 1.96–2.09 Å
Mg ×4 at 0.4950 0.7603 0.9996; neighbours 6 O at 1.94–2.26 Å
Mg ×2 at 0.7602 0.0000 0.0017; neighbours 6 O at 1.99–2.22 Å
Mg ×2 at 0.2476 0.0000 0.5014; neighbours 6 O at 2.12–2.21 Å
Mg ×4 at 0.4968 0.7502 0.5005; neighbours 6 O at 2.10–2.16 Å
Mg ×2 at 0.7502 0.0000 0.5006; neighbours 6 O at 2.12–2.15 Å
Mg ×4 at 0.6254 0.3686 0.7490; neighbours 6 O at 2.10–2.26 Å
Mg ×4 at 0.8743 0.1240 0.7460; neighbours 6 O at 2.09–2.17 Å
Mg ×4 at 0.3716 0.1295 0.7544; neighbours 6 O at 2.08–2.27 Å
Mg ×4 at 0.6307 0.8666 0.7393; neighbours 6 O at 2.01–2.24 Å
Mg ×4 at 0.6260 0.3649 0.2530; neighbours 6 O at 2.07–2.35 Å
Mg ×4 at 0.8721 0.1248 0.2560; neighbours 6 O at 2.07–2.19 Å
Mg ×4 at 0.3775 0.1221 0.2493; neighbours 6 O at 2.07–2.23 Å
Mg ×4 at 0.6194 0.8804 0.2559; neighbours 6 O at 2.08–2.32 Å
B ×2 at 0.5599 0.0000 0.9307; neighbours 3 O at 1.38–1.42 Å
O ×2 at 0.9937 0.0000 0.7195; neighbours 5 Mg at 1.87–2.26 Å, 1 Cs at 2.47 Å
O ×4 at 0.7509 0.2484 0.7433; neighbours 6 Mg at 2.01–2.23 Å
O ×2 at 0.5062 0.0000 0.7822; neighbours 1 B at 1.42 Å, 5 Mg at 2.24–2.42 Å
O ×2 at 0.9881 0.0000 0.2834; neighbours 5 Mg at 1.85–2.35 Å, 1 Cs at 2.44 Å
O ×4 at 0.7492 0.2462 0.2569; neighbours 6 Mg at 2.06–2.23 Å
O ×2 at 0.4968 0.0000 0.2666; neighbours 5 Mg at 1.97–2.08 Å
O ×2 at 0.2484 0.0000 0.7603; neighbours 6 Mg at 2.08–2.20 Å, 1 Cs at 3.36 Å
O ×4 at 0.4983 0.7528 0.7471; neighbours 6 Mg at 2.09–2.16 Å, 1 Cs at 3.79 Å
O ×2 at 0.7469 0.0000 0.7493; neighbours 6 Mg at 2.12–2.15 Å, 1 Cs at 4.05 Å
O ×2 at 0.2462 0.0000 0.2425; neighbours 6 Mg at 2.09–2.21 Å, 1 Cs at 3.28 Å
O ×4 at 0.4982 0.7541 0.2527; neighbours 6 Mg at 2.09–2.19 Å, 1 Cs at 3.76 Å
O ×2 at 0.7438 0.0000 0.2489; neighbours 6 Mg at 2.09–2.17 Å
O ×4 at 0.6301 0.3267 0.9987; neighbours 4 Mg at 1.82–2.22 Å, 1 Cs at 2.42 Å
O ×4 at 0.8595 0.1313 0.9999; neighbours 5 Mg at 1.88–2.26 Å, 1 Cs at 2.62 Å
O ×4 at 0.3707 0.1306 0.0007; neighbours 5 Mg at 1.96–2.12 Å
O ×4 at 0.6053 0.9023 0.9855; neighbours 1 B at 1.38 Å, 4 Mg at 2.16–2.32 Å
O ×4 at 0.6274 0.3717 0.5005; neighbours 6 Mg at 2.09–2.19 Å
O ×4 at 0.8699 0.1291 0.5011; neighbours 6 Mg at 2.06–2.22 Å
O ×4 at 0.3743 0.1211 0.5076; neighbours 6 Mg at 2.09–2.20 Å
O ×4 at 0.6215 0.8770 0.5036; neighbours 6 Mg at 2.01–2.20 Å
Volume 623.7 Å³ per formula unit, formation energy -2.913 eV/atom

CsMg30BO31
Space group Pm (No. 6), 63 atoms in the conventional cell
Cell: a = 8.337 Å, b = 8.715 Å, c = 8.475 Å, β = 90.12 °
Cs ×1 at 0.9600 0.0000 0.9762; neighbours 13 O at 2.48–3.99 Å
Mg ×1 at 0.0039 0.5000 0.0015; neighbours 6 O at 1.92–2.18 Å
Mg ×1 at 0.4991 0.5000 0.9970; neighbours 6 O at 1.97–2.18 Å
Mg ×1 at 0.0040 0.0000 0.5094; neighbours 5 O at 1.98–2.26 Å
Mg ×1 at 0.4979 0.0000 0.4919; neighbours 6 O at 1.95–2.19 Å
Mg ×1 at 0.0022 0.5000 0.4974; neighbours 6 O at 2.06–2.10 Å
Mg ×1 at 0.5017 0.5000 0.5017; neighbours 6 O at 2.07–2.17 Å
Mg ×2 at 0.2580 0.7372 0.0004; neighbours 6 O at 2.02–2.37 Å
Mg ×2 at 0.7396 0.7324 0.0007; neighbours 6 O at 2.00–2.46 Å
Mg ×2 at 0.2524 0.7494 0.4986; neighbours 6 O at 2.09–2.19 Å
Mg ×2 at 0.7514 0.7495 0.4985; neighbours 6 O at 2.07–2.18 Å
Mg ×1 at 0.2646 0.0000 0.7392; neighbours 5 O at 1.94–2.37 Å
Mg ×1 at 0.7264 0.0000 0.7326; neighbours 5 O at 1.92–2.43 Å
Mg ×1 at 0.2559 0.5000 0.7484; neighbours 6 O at 2.07–2.16 Å
Mg ×1 at 0.7494 0.5000 0.7478; neighbours 6 O at 2.05–2.23 Å
Mg ×1 at 0.2433 0.0000 0.2556; neighbours 6 O at 2.01–2.20 Å
Mg ×1 at 0.7528 0.0000 0.2586; neighbours 6 O at 1.99–2.30 Å
Mg ×1 at 0.2500 0.5000 0.2508; neighbours 6 O at 2.08–2.18 Å
Mg ×1 at 0.7533 0.5000 0.2517; neighbours 6 O at 2.06–2.21 Å
Mg ×2 at 0.0048 0.7355 0.7440; neighbours 5 O at 2.05–2.18 Å
Mg ×2 at 0.5001 0.7559 0.7543; neighbours 6 O at 2.05–2.23 Å
Mg ×2 at 0.0027 0.7453 0.2516; neighbours 6 O at 2.08–2.23 Å
Mg ×2 at 0.5001 0.7365 0.2484; neighbours 6 O at 2.06–2.30 Å
B ×1 at 0.4912 0.0000 0.0669; neighbours 3 O at 1.39–1.46 Å
O ×1 at 0.4968 0.0000 0.7219; neighbours 5 Mg at 1.92–2.15 Å
O ×1 at 0.0008 0.5000 0.7439; neighbours 6 Mg at 2.05–2.18 Å
O ×1 at 0.5039 0.5000 0.7455; neighbours 6 Mg at 2.05–2.23 Å
O ×1 at 0.0024 0.0000 0.2756; neighbours 5 Mg at 1.98–2.23 Å, 1 Cs at 2.56 Å
O ×1 at 0.4957 0.0000 0.2386; neighbours 1 B at 1.46 Å, 5 Mg at 2.11–2.30 Å
O ×1 at 0.0006 0.5000 0.2543; neighbours 6 Mg at 2.06–2.14 Å
O ×1 at 0.5027 0.5000 0.2548; neighbours 6 Mg at 2.06–2.18 Å
O ×2 at 0.2541 0.7483 0.7511; neighbours 6 Mg at 2.05–2.20 Å, 1 Cs at 3.81 Å
O ×2 at 0.7515 0.7559 0.7545; neighbours 6 Mg at 2.10–2.23 Å, 1 Cs at 3.33 Å
O ×2 at 0.2517 0.7505 0.2486; neighbours 6 Mg at 2.07–2.18 Å, 1 Cs at 3.99 Å
O ×2 at 0.7512 0.7534 0.2456; neighbours 6 Mg at 2.09–2.21 Å, 1 Cs at 3.59 Å
O ×1 at 0.3306 0.0000 0.0114; neighbours 1 B at 1.42 Å, 4 Mg at 2.20–2.37 Å, 1 Cs at 3.10 Å
O ×1 at 0.6462 0.0000 0.0076; neighbours 1 B at 1.39 Å, 4 Mg at 2.30–2.46 Å, 1 Cs at 2.63 Å
O ×1 at 0.2541 0.5000 0.0000; neighbours 6 Mg at 2.04–2.13 Å
O ×1 at 0.7502 0.5000 0.9994; neighbours 6 Mg at 2.03–2.14 Å
O ×1 at 0.2572 0.0000 0.4919; neighbours 6 Mg at 2.01–2.19 Å
O ×1 at 0.7435 0.0000 0.4931; neighbours 6 Mg at 1.99–2.18 Å
O ×1 at 0.2532 0.5000 0.4993; neighbours 6 Mg at 2.07–2.17 Å
O ×1 at 0.7505 0.5000 0.4999; neighbours 6 Mg at 2.07–2.17 Å
O ×2 at 0.0072 0.7204 0.0012; neighbours 5 Mg at 1.92–2.23 Å, 1 Cs at 2.48 Å
O ×2 at 0.4995 0.7263 0.0034; neighbours 5 Mg at 1.97–2.13 Å
O ×2 at 0.0009 0.7409 0.4978; neighbours 6 Mg at 2.08–2.26 Å
O ×2 at 0.5027 0.7490 0.4941; neighbours 6 Mg at 2.07–2.21 Å
Volume 615.8 Å³ per formula unit, formation energy -2.878 eV/atom

Relaxed crystal structure (±0.03 eV per atom)

### CsMg6BO8
Space group P1 (No. 1), 16 atoms in the conventional cell
Cell: a = 4.074 Å, b = 4.074 Å, c = 12.898 Å, α = 87.47 °, β = 86.00 °, γ = 89.88 °
Cs ×1 at 0.8802 0.2828 0.9015; neighbours 9 O at 2.90–3.94 Å
Mg ×1 at 0.0311 0.9771 0.4863; neighbours 6 O at 2.04–2.38 Å
Mg ×1 at 0.5312 0.4766 0.4864; neighbours 6 O at 2.04–2.38 Å
Mg ×1 at 0.0707 0.5015 0.3036; neighbours 6 O at 2.06–2.50 Å
Mg ×1 at 0.9955 0.4557 0.6526; neighbours 5 O at 1.99–2.06 Å
Mg ×1 at 0.5663 0.9989 0.3277; neighbours 5 O at 2.04–2.16 Å
Mg ×1 at 0.4929 0.9517 0.6570; neighbours 5 O at 2.05–2.07 Å
B ×1 at 0.2613 0.6765 0.0680; neighbours 2 O at 1.25–1.27 Å
O ×1 at 0.0665 0.9989 0.3267; neighbours 5 Mg at 2.04–2.06 Å
O ×1 at 0.9897 0.9519 0.6718; neighbours 5 Mg at 2.05–2.38 Å, 2 Cs at 3.31–3.94 Å
O ×1 at 0.5662 0.4990 0.3267; neighbours 5 Mg at 2.04–2.06 Å
O ×1 at 0.4909 0.4497 0.6715; neighbours 5 Mg at 2.05–2.38 Å, 2 Cs at 3.50–3.78 Å
O ×1 at 0.1077 0.5257 0.1423; neighbours 1 B at 1.25 Å, 1 Mg at 2.07 Å, 1 Cs at 3.49 Å
O ×1 at 0.0286 0.4754 0.4980; neighbours 6 Mg at 1.99–2.50 Å
O ×1 at 0.3922 0.8033 0.9838; neighbours 1 B at 1.27 Å, 4 Cs at 2.90–3.24 Å
O ×1 at 0.5289 0.9752 0.4961; neighbours 6 Mg at 2.04–2.16 Å
Volume 213.4 Å³ per formula unit, formation energy -44.66 eV per formula unit